## Relaxed crystal structures (calculated, ±5 kJ/mol per atom)

### K4LiH3S4O16
Space group P4_1 (No. 76), 112 atoms in the conventional cell
Cell: a = 7.337 Å, c = 28.399 Å
K ×4 at 0.0053 0.4888 0.7740; neighbours 10 O at 2.72–3.47 Å
K ×4 at 0.3950 0.3760 0.6473; neighbours 9 O at 2.66–3.54 Å
K ×4 at 0.9099 0.8998 0.8832; neighbours 8 O at 2.68–2.94 Å
K ×4 at 0.4919 0.7807 0.7845; neighbours 8 O at 2.67–3.09 Å
Li ×4 at 0.2557 0.1418 0.8341; neighbours 4 O at 1.87–1.91 Å
H ×4 at 0.7090 0.7054 0.6936; neighbours 1 O at 0.99 Å
H ×4 at 0.2175 0.9505 0.7027; neighbours 1 O at 1.02 Å
H ×4 at 0.7172 0.1759 0.7292; neighbours 1 O at 1.01 Å
S ×4 at 0.8884 0.5498 0.6505; neighbours 4 O at 1.44–1.56 Å
S ×4 at 0.4275 0.8941 0.6509; neighbours 4 O at 1.44–1.56 Å
S ×4 at 0.9820 0.9750 0.7678; neighbours 4 O at 1.46–1.49 Å
S ×4 at 0.5175 0.3202 0.7708; neighbours 4 O at 1.45–1.56 Å
O ×4 at 0.8150 0.6231 0.6984; neighbours 1 H at 0.99 Å, 1 S at 1.56 Å, 1 K at 2.74 Å
O ×4 at 0.7464 0.4407 0.6289; neighbours 1 S at 1.45 Å, 3 K at 2.67–2.81 Å
O ×4 at 0.0455 0.4438 0.6641; neighbours 1 S at 1.44 Å, 3 K at 2.66–3.15 Å
O ×4 at 0.9294 0.7099 0.6219; neighbours 1 S at 1.46 Å, 1 Li at 1.91 Å, 2 K at 2.82–3.09 Å
O ×4 at 0.2614 0.0017 0.6711; neighbours 1 H at 1.02 Å, 1 S at 1.56 Å, 2 K at 2.93–2.99 Å
O ×4 at 0.3570 0.7462 0.6220; neighbours 1 S at 1.45 Å, 1 Li at 1.91 Å, 2 K at 2.82–3.47 Å
O ×4 at 0.5267 0.8249 0.6915; neighbours 1 S at 1.46 Å, 1 K at 2.67 Å
O ×4 at 0.5275 0.0268 0.6236; neighbours 1 S at 1.44 Å, 3 K at 2.78–2.85 Å
O ×4 at 0.0313 0.1132 0.8035; neighbours 1 S at 1.48 Å, 1 Li at 1.87 Å, 2 K at 2.89 Å
O ×4 at 0.8594 0.8409 0.7890; neighbours 1 S at 1.46 Å, 3 K at 2.73–2.83 Å
O ×4 at 0.8955 0.0677 0.7274; neighbours 1 S at 1.48 Å, 2 K at 2.68–3.46 Å
O ×4 at 0.1489 0.8817 0.7505; neighbours 1 S at 1.49 Å, 2 K at 2.80–3.14 Å
O ×4 at 0.6503 0.4283 0.7963; neighbours 1 S at 1.45 Å, 3 K at 2.72–2.89 Å
O ×4 at 0.6060 0.2549 0.7238; neighbours 1 H at 1.01 Å, 1 S at 1.56 Å, 1 K at 2.81 Å
O ×4 at 0.4680 0.1560 0.7967; neighbours 1 S at 1.46 Å, 1 Li at 1.89 Å, 2 K at 2.78–3.54 Å
O ×4 at 0.3625 0.4263 0.7550; neighbours 1 S at 1.45 Å, 3 K at 2.72–3.09 Å
Volume 382.2 Å³ per formula unit, formation energy -5033 kJ/mol

### MgEu2PtO6
Space group P2_1/c (No. 14), 20 atoms in the conventional cell
Cell: a = 5.367 Å, b = 5.671 Å, c = 9.337 Å, β = 124.74 °
Eu ×4 at 0.7328 0.4322 0.2505; neighbours 9 O at 2.28–3.22 Å
Mg ×2 at 0.0000 0.0000 0.5000; neighbours 6 O at 2.02–2.07 Å
Pt ×2 at 0.5000 0.0000 0.0000; neighbours 6 O at 2.01–2.02 Å
O ×4 at 0.8557 0.0383 0.2483; neighbours 1 Pt at 2.01 Å, 1 Mg at 2.02 Å, 3 Eu at 2.28–3.22 Å
O ×4 at 0.3668 0.7000 0.0549; neighbours 1 Pt at 2.02 Å, 1 Mg at 2.07 Å, 3 Eu at 2.33–2.69 Å
O ×4 at 0.2481 0.1950 0.0537; neighbours 1 Pt at 2.02 Å, 1 Mg at 2.06 Å, 3 Eu at 2.32–2.69 Å
Volume 116.8 Å³ per formula unit, formation energy -2513 kJ/mol

### Li3Tc
Space group P6/mmm (No. 191), 4 atoms in the conventional cell
Cell: a = 5.263 Å, c = 2.405 Å
Li ×3 at 0.5000 0.0000 0.5000; neighbours 6 Li at 2.41–2.63 Å, 4 Tc at 2.89 Å
Tc ×1 at 0.0000 0.0000 0.0000; neighbours 2 Tc at 2.41 Å, 12 Li at 2.89 Å
Volume 57.7 Å³ per formula unit, formation energy 126 kJ/mol

### Mg6ZnHfO8
Space group P4/mmm (No. 123), 16 atoms in the conventional cell
Cell: a = 4.283 Å, c = 8.736 Å
Hf ×1 at 0.5000 0.5000 0.0000; neighbours 6 O at 2.14–2.27 Å
Mg ×1 at 0.0000 0.0000 0.5000; neighbours 6 O at 2.05–2.14 Å
Mg ×1 at 0.5000 0.5000 0.5000; neighbours 6 O at 2.10–2.14 Å
Mg ×4 at 0.0000 0.5000 0.2613; neighbours 6 O at 2.09–2.28 Å
Zn ×1 at 0.0000 0.0000 0.0000; neighbours 6 O at 2.14–2.32 Å
O ×2 at 0.0000 0.0000 0.2653; neighbours 5 Mg at 2.05–2.14 Å, 1 Zn at 2.32 Å
O ×2 at 0.5000 0.5000 0.2602; neighbours 5 Mg at 2.10–2.14 Å, 1 Hf at 2.27 Å
O ×2 at 0.0000 0.5000 0.0000; neighbours 2 Hf at 2.14 Å, 2 Zn at 2.14 Å, 2 Mg at 2.28 Å
O ×2 at 0.0000 0.5000 0.5000; neighbours 6 Mg at 2.09–2.14 Å
Volume 160.2 Å³ per formula unit, formation energy -4126 kJ/mol
Same arrangement of atoms: CaMg6MnO8, Mg6CoCuO8, Mg6NiTiO8, KMg6CoO8

### K4WS3O14
Space group P2_1/c (No. 14), 88 atoms in the conventional cell
Cell: a = 9.393 Å, b = 13.954 Å, c = 13.716 Å, β = 132.48 °
K ×4 at 0.8065 0.4947 0.3008; neighbours 9 O at 2.60–3.45 Å
K ×4 at 0.5104 0.3271 0.3357; neighbours 9 O at 2.66–3.44 Å
K ×4 at 0.0258 0.2178 0.2727; neighbours 10 O at 2.68–3.49 Å
K ×4 at 0.7678 0.4558 0.9770; neighbours 9 O at 2.63–3.54 Å
W ×4 at 0.4172 0.1227 0.0835; neighbours 6 O at 1.71–2.21 Å
S ×4 at 0.5212 0.1548 0.5467; neighbours 4 O at 1.46–1.53 Å
S ×4 at 0.2037 0.4980 0.2911; neighbours 4 O at 1.44–1.53 Å
S ×4 at 0.9592 0.7807 0.9792; neighbours 4 O at 1.44–1.57 Å
O ×4 at 0.9514 0.3049 0.9413; neighbours 1 S at 1.44 Å, 2 K at 2.85–2.96 Å
O ×4 at 0.3652 0.4924 0.5970; neighbours 1 W at 1.73 Å, 2 K at 2.67–2.77 Å
O ×4 at 0.7150 0.5864 0.6199; neighbours 1 S at 1.48 Å, 1 W at 2.21 Å, 2 K at 2.84–3.27 Å
O ×4 at 0.5456 0.7410 0.4915; neighbours 1 S at 1.53 Å, 1 W at 2.10 Å, 2 K at 2.91–3.07 Å
O ×4 at 0.5815 0.6039 0.0776; neighbours 1 S at 1.46 Å, 4 K at 2.72–3.54 Å
O ×4 at 0.4735 0.3816 0.1216; neighbours 1 S at 1.46 Å, 3 K at 2.82 Å
O ×4 at 0.2699 0.6542 0.8735; neighbours 1 S at 1.47 Å, 3 K at 2.72–2.87 Å
O ×4 at 0.9043 0.1433 0.9818; neighbours 1 S at 1.46 Å, 4 K at 2.76–3.49 Å
O ×4 at 0.4721 0.8315 0.7640; neighbours 1 W at 1.71 Å, 2 K at 2.66–2.99 Å
O ×4 at 0.1746 0.2360 0.1620; neighbours 1 S at 1.45 Å, 3 K at 2.66–3.39 Å
O ×4 at 0.1993 0.4777 0.1861; neighbours 1 S at 1.44 Å, 3 K at 2.63–3.01 Å
O ×4 at 0.9826 0.0246 0.2558; neighbours 1 S at 1.45 Å, 3 K at 2.60–2.87 Å
O ×4 at 0.3370 0.5830 0.3734; neighbours 1 S at 1.53 Å, 1 W at 2.04 Å, 2 K at 3.15–3.44 Å
O ×4 at 0.8400 0.6779 0.5121; neighbours 1 S at 1.57 Å, 1 W at 1.97 Å, 2 K at 2.72–3.45 Å
Volume 331.5 Å³ per formula unit, formation energy -4332 kJ/mol

### MnTa2P6O21
Space group P2_1/c (No. 14), 60 atoms in the conventional cell
Cell: a = 6.561 Å, b = 7.897 Å, c = 16.552 Å, β = 112.26 °
Ta ×4 at 0.2943 0.4762 0.3334; neighbours 6 O at 1.94–1.97 Å
Mn ×2 at 0.0000 0.0000 0.5000; neighbours 6 O at 2.11–2.17 Å
P ×4 at 0.1833 0.8967 0.3363; neighbours 4 O at 1.46–1.59 Å
P ×4 at 0.4528 0.6095 0.1680; neighbours 4 O at 1.47–1.59 Å
P ×4 at 0.2094 0.3886 0.5204; neighbours 4 O at 1.47–1.56 Å
O ×4 at 0.1798 0.2782 0.0531; neighbours 1 P at 1.47 Å, 1 Mn at 2.11 Å
O ×4 at 0.7585 0.8879 0.0671; neighbours 1 P at 1.54 Å, 1 Ta at 1.94 Å
O ×4 at 0.4062 0.9427 0.3250; neighbours 2 P at 1.59 Å
O ×4 at 0.6209 0.7550 0.1977; neighbours 1 P at 1.54 Å, 1 Ta at 1.96 Å
O ×4 at 0.0062 0.9216 0.2437; neighbours 1 P at 1.55 Å, 1 Ta at 1.95 Å
O ×4 at 0.2072 0.7054 0.3554; neighbours 1 P at 1.54 Å, 1 Ta at 1.97 Å
O ×4 at 0.2833 0.6374 0.0808; neighbours 1 P at 1.47 Å, 1 Mn at 2.13 Å
O ×4 at 0.3607 0.5797 0.2392; neighbours 1 P at 1.53 Å, 1 Ta at 1.95 Å
O ×4 at 0.1462 0.0013 0.4026; neighbours 1 P at 1.46 Å, 1 Mn at 2.17 Å
O ×4 at 0.3996 0.4880 0.5868; neighbours 1 P at 1.53 Å, 1 Ta at 1.96 Å
O ×2 at 0.0000 0.0000 0.0000; neighbours 2 P at 1.56 Å
Volume 396.9 Å³ per formula unit, formation energy -7590 kJ/mol

### LiU3O8
Space group Amm2 (No. 38), 24 atoms in the conventional cell
Cell: a = 4.187 Å, b = 11.826 Å, c = 6.821 Å
Li ×2 at 0.5000 0.5000 0.8876; neighbours 5 O at 2.05–2.11 Å
U ×2 at 0.0000 0.0000 0.0340; neighbours 7 O at 2.12–2.69 Å
U ×4 at 0.0000 0.8191 0.5101; neighbours 7 O at 2.11–2.62 Å
O ×2 at 0.5000 0.0000 0.0862; neighbours 1 Li at 2.06 Å, 2 U at 2.12 Å
O ×4 at 0.0000 0.8338 0.1849; neighbours 3 U at 2.17–2.23 Å
O ×2 at 0.0000 0.5000 0.9286; neighbours 2 Li at 2.11 Å, 3 U at 2.21–2.69 Å
O ×4 at 0.5000 0.8390 0.4971; neighbours 1 Li at 2.05 Å, 2 U at 2.11 Å
O ×4 at 0.0000 0.8709 0.8135; neighbours 3 U at 2.14–2.62 Å
Volume 168.9 Å³ per formula unit, formation energy -3895 kJ/mol

### Zn3Se3O10
Space group P-1 (No. 2), 32 atoms in the conventional cell
Cell: a = 7.937 Å, b = 8.054 Å, c = 8.673 Å, α = 66.11 °, β = 68.65 °, γ = 70.26 °
Zn ×1 at 0.0000 0.0000 0.0000; neighbours 6 O at 2.04–2.21 Å
Zn ×1 at 0.5000 0.5000 0.5000; neighbours 6 O at 2.05–2.16 Å
Zn ×2 at 0.0492 0.6458 0.8053; neighbours 5 O at 1.98–2.10 Å
Zn ×2 at 0.1816 0.2877 0.5626; neighbours 5 O at 1.95–2.23 Å
Se ×2 at 0.3441 0.2224 0.8958; neighbours 3 O at 1.66–1.72 Å
Se ×2 at 0.3374 0.8420 0.6861; neighbours 3 O at 1.67–1.72 Å
Se ×2 at 0.7928 0.4294 0.7874; neighbours 3 O at 1.68–1.71 Å
O ×2 at 0.3592 0.2991 0.6786; neighbours 1 Se at 1.70 Å, 2 Zn at 2.05 Å
O ×2 at 0.2597 0.0342 0.9671; neighbours 1 Se at 1.66 Å, 1 Zn at 2.07 Å
O ×2 at 0.1573 0.3861 0.9624; neighbours 1 Se at 1.72 Å, 2 Zn at 2.07 Å
O ×2 at 0.3022 0.6867 0.6200; neighbours 1 Se at 1.70 Å, 2 Zn at 2.07–2.10 Å
O ×2 at 0.1344 0.8296 0.8506; neighbours 1 Se at 1.72 Å, 2 Zn at 2.04 Å
O ×2 at 0.2847 0.0435 0.5317; neighbours 1 Se at 1.67 Å, 1 Zn at 1.95 Å
O ×2 at 0.9602 0.2381 0.7633; neighbours 1 Se at 1.69 Å, 2 Zn at 1.99–2.21 Å
O ×2 at 0.6924 0.4971 0.6244; neighbours 1 Se at 1.68 Å, 2 Zn at 2.08–2.16 Å
O ×2 at 0.9246 0.5933 0.6745; neighbours 1 Se at 1.71 Å, 2 Zn at 1.98–2.23 Å
O ×2 at 0.8092 0.9936 0.7033
Volume 230.1 Å³ per formula unit, formation energy -1666 kJ/mol

---

## Relaxed crystal structure

KLi3
Space group Fm-3m (No. 225), 16 atoms in the conventional cell
Cell: a = 8.042 Å
K ×4 at 0.0000 0.0000 0.0000; neighbours 14 Li at 3.48–4.02 Å
Li ×8 at 0.2500 0.7500 0.7500; neighbours 4 K at 3.48 Å
Li ×4 at 0.5000 0.0000 0.0000; neighbours 6 K at 4.02 Å
Volume 130.0 Å³ per formula unit, formation energy 64 kJ/mol
Same arrangement of atoms: GdF3, LaF3, CeH3

---

## Relaxed crystal structures (±0.05 eV per atom)

K3Li
Space group I4/mmm (No. 139), 8 atoms in the conventional cell
Cell: a = 6.182 Å, c = 11.823 Å
K ×4 at 0.0000 0.5000 0.2500; neighbours 8 K at 4.28–4.37 Å
K ×2 at 0.0000 0.0000 0.5000; neighbours 8 K at 4.28 Å
Li ×2 at 0.0000 0.0000 0.0000
Volume 226.0 Å³ per formula unit, formation energy 0.38 eV per formula unit

Ba6Sm2Ga4O15
Space group P2/c (No. 13), 54 atoms in the conventional cell
Cell: a = 8.002 Å, b = 5.974 Å, c = 18.505 Å, β = 91.11 °
Ba ×4 at 0.9978 0.2438 0.0787; neighbours 10 O at 2.51–3.34 Å
Ba ×4 at 0.5282 0.2464 0.0915; neighbours 10 O at 2.71–3.63 Å
Ba ×2 at 0.5000 0.2871 0.7500; neighbours 10 O at 2.63–3.62 Å
Ba ×2 at 0.0000 0.3372 0.7500; neighbours 8 O at 2.66–2.99 Å
Sm ×4 at 0.7460 0.2531 0.9094; neighbours 6 O at 2.25–2.40 Å
Ga ×4 at 0.7452 0.2555 0.5596; neighbours 4 O at 1.85–1.87 Å
Ga ×4 at 0.7290 0.2190 0.2648; neighbours 4 O at 1.81–1.87 Å
O ×2 at 0.5000 0.7966 0.7500; neighbours 2 Ga at 1.85 Å, 4 Ba at 2.93–3.04 Å
O ×4 at 0.7343 0.4829 0.0060; neighbours 1 Ga at 1.85 Å, 1 Sm at 2.26 Å, 4 Ba at 2.71–3.18 Å
O ×4 at 0.5506 0.2325 0.6111; neighbours 1 Ga at 1.85 Å, 1 Sm at 2.40 Å, 3 Ba at 2.63–3.14 Å
O ×4 at 0.7308 0.9777 0.9922; neighbours 1 Ga at 1.87 Å, 1 Sm at 2.25 Å, 4 Ba at 2.88–3.09 Å
O ×4 at 0.8093 0.6699 0.6816; neighbours 1 Ga at 1.81 Å, 4 Ba at 2.51–3.62 Å
O ×4 at 0.7515 0.5668 0.8378; neighbours 1 Ga at 1.87 Å, 1 Sm at 2.30 Å, 4 Ba at 2.75–3.06 Å
O ×4 at 0.7749 0.0564 0.8030; neighbours 1 Ga at 1.83 Å, 1 Sm at 2.31 Å, 4 Ba at 2.66–3.63 Å
O ×4 at 0.9648 0.2394 0.5919; neighbours 1 Ga at 1.85 Å, 1 Sm at 2.32 Å, 4 Ba at 2.91–3.18 Å
Volume 442.2 Å³ per formula unit, formation energy -80.35 eV per formula unit